## Crystal structures (calculated, ±0.7 kcal/mol per atom)

### K4Ag2MgNb2S8
Space group C2 (No. 5), 34 atoms in the conventional cell
Cell: a = 6.012 Å, b = 22.529 Å, c = 7.050 Å, β = 111.24 °
K ×2 at 0.5000 0.9319 0.0000; neighbours 8 S at 3.16–3.94 Å
K ×2 at 0.5000 0.0546 0.5000; neighbours 8 S at 3.27–3.95 Å
K ×2 at 0.0000 0.8063 0.0000; neighbours 8 S at 3.37–3.60 Å
K ×2 at 0.0000 0.1924 0.5000; neighbours 8 S at 3.38–3.64 Å
Mg ×2 at 0.0000 0.0023 0.0000; neighbours 4 S at 2.42 Å
Nb ×2 at 0.5000 0.1292 0.0000; neighbours 4 S at 2.29–2.40 Å
Nb ×2 at 0.5000 0.8715 0.5000; neighbours 4 S at 2.28–2.40 Å
Ag ×2 at 0.0000 0.1386 0.0000; neighbours 4 S at 2.53–2.69 Å
Ag ×2 at 0.0000 0.8794 0.5000; neighbours 4 S at 2.59–2.61 Å
S ×4 at 0.6299 0.8163 0.2887; neighbours 1 Nb at 2.28 Å, 1 Ag at 2.61 Å, 4 K at 3.22–3.60 Å
S ×4 at 0.8017 0.9365 0.7156; neighbours 1 Nb at 2.40 Å, 1 Mg at 2.43 Å, 1 Ag at 2.59 Å, 4 K at 3.16–3.94 Å
S ×4 at 0.3911 0.1837 0.2258; neighbours 1 Nb at 2.29 Å, 1 Ag at 2.53 Å, 4 K at 3.37–3.55 Å
S ×4 at 0.8078 0.0605 0.1845; neighbours 1 Nb at 2.40 Å, 1 Mg at 2.42 Å, 1 Ag at 2.69 Å, 4 K at 3.37–3.95 Å
Volume 445.1 Å³ per formula unit, formation energy -395 kcal/mol

---

### K2Sc2WP2O12
Space group P1 (No. 1), 76 atoms in the conventional cell
Cell: a = 10.194 Å, b = 10.238 Å, c = 10.319 Å, α = 90.25 °, β = 90.54 °, γ = 90.54 °
K: neighbours 8 to 12 O at 2.60–3.54 Å
Sc: neighbours 6 O at 1.93–2.21 Å
P: neighbours 4 O at 1.52–1.55 Å
W: neighbours 4 to 5 O at 1.75–2.80 Å
O: neighbours 0 to 2 W at 1.75–2.80 Å, 1 Sc at 1.93–2.21 Å, 0 to 3 K at 2.60–3.54 Å, 0 to 1 P at 1.52–1.55 Å
Volume 269.2 Å³ per formula unit, formation energy -1294 kcal/mol

---

### Li2MnCl4
Space group Imma (No. 74), 28 atoms in the conventional cell
Cell: a = 7.285 Å, b = 7.440 Å, c = 10.347 Å
Li ×4 at 0.0000 0.2500 0.3604; neighbours 4 Cl at 2.33–2.39 Å
Li ×4 at 0.7500 0.7500 0.2500; neighbours 6 Cl at 2.52–2.57 Å
Mn ×4 at 0.5000 0.5000 0.5000; neighbours 6 Cl at 2.49–2.55 Å
Cl ×8 at 0.2598 0.2500 0.5020; neighbours 2 Li at 2.39–2.57 Å, 2 Mn at 2.55 Å
Cl ×8 at 0.0000 0.5158 0.2407; neighbours 3 Li at 2.33–2.52 Å, 1 Mn at 2.49 Å
Volume 140.2 Å³ per formula unit, formation energy -315 kcal/mol